## Relaxed crystal structures (calculated, ±0.03 eV/atom)

Li2Cu2Si5O13
Space group P-1 (No. 2), 44 atoms in the conventional cell
Cell: a = 7.562 Å, b = 7.792 Å, c = 9.542 Å, α = 83.00 °, β = 68.75 °, γ = 66.92 °
Li ×2 at 0.2405 0.0543 0.8252; neighbours 4 O at 1.87–2.23 Å
Li ×2 at 0.1559 0.3947 0.7398; neighbours 4 O at 1.85–2.04 Å
Cu ×2 at 0.0306 0.1408 0.6011; neighbours 4 O at 1.90–2.05 Å
Cu ×2 at 0.4224 0.8338 0.4069; neighbours 5 O at 1.93–2.29 Å
Si ×2 at 0.1763 0.2247 0.2644; neighbours 4 O at 1.61–1.64 Å
Si ×2 at 0.1954 0.6979 0.0543; neighbours 4 O at 1.59–1.66 Å
Si ×2 at 0.3222 0.4605 0.4047; neighbours 4 O at 1.60–1.64 Å
Si ×2 at 0.2297 0.7510 0.7409; neighbours 4 O at 1.60–1.65 Å
Si ×2 at 0.6075 0.7132 0.0495; neighbours 4 O at 1.59–1.64 Å
O ×2 at 0.9996 0.7713 0.2020; neighbours 1 Si at 1.59 Å, 2 Li at 1.88–1.98 Å, 1 Cu at 1.98 Å
O ×2 at 0.1873 0.0563 0.3805; neighbours 1 Si at 1.61 Å, 2 Cu at 2.01–2.05 Å
O ×2 at 0.3388 0.1569 0.0959; neighbours 2 Si at 1.62 Å
O ×2 at 0.2089 0.3951 0.3165; neighbours 2 Si at 1.61–1.63 Å
O ×2 at 0.0513 0.6794 0.7512; neighbours 2 Si at 1.62–1.64 Å, 1 Li at 2.04 Å
O ×2 at 0.3914 0.6992 0.0799; neighbours 2 Si at 1.59 Å
O ×2 at 0.2075 0.6812 0.4329; neighbours 1 Si at 1.60 Å, 2 Cu at 1.90–2.29 Å
O ×2 at 0.3384 0.3297 0.5461; neighbours 1 Si at 1.60 Å, 1 Li at 1.85 Å, 1 Cu at 1.93 Å
O ×2 at 0.5582 0.4245 0.2929; neighbours 2 Si at 1.60–1.64 Å
O ×2 at 0.3853 0.2083 0.8068; neighbours 1 Si at 1.59 Å, 2 Li at 1.87–2.03 Å, 1 Cu at 2.00 Å
O ×2 at 0.2195 0.4966 0.0023; neighbours 2 Si at 1.62 Å
O ×2 at 0.2548 0.9174 0.6274; neighbours 1 Si at 1.61 Å, 2 Cu at 1.96–2.05 Å, 1 Li at 2.23 Å
O ×2 at 0.1711 0.8339 0.9095; neighbours 2 Si at 1.65 Å, 1 Li at 1.98 Å
Volume 241.0 Å³ per formula unit, formation energy -2.640 eV/atom

---

Li7CuSi2O8
Space group C2/m (No. 12), 72 atoms in the conventional cell
Cell: a = 15.203 Å, b = 6.229 Å, c = 7.629 Å, β = 91.74 °
Li ×8 at 0.4146 0.7569 0.1270; neighbours 4 O at 1.87–2.10 Å
Li ×4 at 0.4307 0.5000 0.7977; neighbours 4 O at 1.89–2.04 Å
Li ×4 at 0.3492 0.0000 0.3523; neighbours 4 O at 1.88–2.01 Å
Li ×8 at 0.3172 0.2557 0.6596; neighbours 4 O at 1.88–2.06 Å
Li ×2 at 0.0000 0.0000 0.5000; neighbours 4 O at 1.96–2.08 Å
Li ×2 at 0.0000 0.5000 0.5000; neighbours 4 O at 1.93–2.04 Å
Cu ×4 at 0.2282 0.5000 0.0809; neighbours 4 O at 2.25–2.30 Å
Si ×4 at 0.4298 0.0000 0.7872; neighbours 4 O at 1.62–1.64 Å
Si ×4 at 0.3524 0.5000 0.3471; neighbours 4 O at 1.62–1.64 Å
O ×4 at 0.4650 0.0000 0.2400; neighbours 1 Si at 1.62 Å, 4 Li at 1.89–2.04 Å
O ×4 at 0.4494 0.5000 0.2608; neighbours 1 Si at 1.63 Å, 4 Li at 1.89–1.96 Å
O ×8 at 0.3933 0.7853 0.8850; neighbours 1 Si at 1.64 Å, 3 Li at 1.87–2.06 Å, 1 Cu at 2.30 Å
O ×4 at 0.3827 0.0000 0.5911; neighbours 1 Si at 1.64 Å, 4 Li at 1.88–1.96 Å
O ×4 at 0.3674 0.5000 0.5586; neighbours 1 Si at 1.62 Å, 4 Li at 1.88–2.08 Å
O ×8 at 0.3012 0.7147 0.2733; neighbours 1 Si at 1.64 Å, 3 Li at 1.90–2.10 Å, 1 Cu at 2.25 Å
Volume 180.5 Å³ per formula unit, formation energy -2.440 eV/atom

---

Li4CuSi2O7
Space group C2 (No. 5), 28 atoms in the conventional cell
Cell: a = 9.377 Å, b = 4.452 Å, c = 6.691 Å, β = 100.54 °
Li ×4 at 0.1470 0.9842 0.4370; neighbours 4 O at 1.88–2.12 Å
Li ×4 at 0.2109 0.4928 0.1464; neighbours 4 O at 1.90–2.02 Å
Cu ×2 at 0.5000 0.4990 0.0000; neighbours 4 O at 1.94 Å
Si ×4 at 0.0766 0.5095 0.7111; neighbours 4 O at 1.60–1.69 Å
O ×4 at 0.0491 0.7199 0.2246; neighbours 1 Si at 1.62 Å, 1 Cu at 1.94 Å, 2 Li at 1.94–1.97 Å
O ×4 at 0.1306 0.2662 0.8888; neighbours 1 Si at 1.62 Å, 1 Cu at 1.95 Å, 2 Li at 1.97–2.02 Å
O ×4 at 0.2073 0.7052 0.6566; neighbours 1 Si at 1.60 Å, 3 Li at 1.88–1.93 Å
O ×2 at 0.5000 0.8182 0.5000; neighbours 2 Si at 1.69 Å, 2 Li at 2.12 Å
Volume 137.3 Å³ per formula unit, formation energy -2.549 eV/atom

---

Li2CuSiO4
Space group P2_1/c (No. 14), 32 atoms in the conventional cell
Cell: a = 5.089 Å, b = 10.786 Å, c = 7.672 Å, β = 129.07 °
Li ×4 at 0.3229 0.6562 0.0071; neighbours 4 O at 1.93–2.03 Å
Li ×4 at 0.5383 0.4277 0.2484; neighbours 4 O at 1.91–2.00 Å
Cu ×4 at 0.8269 0.8332 0.0116; neighbours 4 O at 1.91–1.99 Å
Si ×4 at 0.9359 0.0941 0.2427; neighbours 4 O at 1.62–1.64 Å
O ×4 at 0.8225 0.1739 0.0231; neighbours 1 Si at 1.64 Å, 2 Li at 1.93–1.97 Å, 1 Cu at 1.96 Å
O ×4 at 0.7406 0.6617 0.0271; neighbours 1 Si at 1.64 Å, 2 Li at 1.91–2.03 Å, 1 Cu at 1.92 Å
O ×4 at 0.9350 0.4562 0.2582; neighbours 1 Si at 1.63 Å, 1 Cu at 1.91 Å, 2 Li at 1.99 Å
O ×4 at 0.6109 0.0874 0.2358; neighbours 1 Si at 1.62 Å, 2 Li at 1.92 Å, 1 Cu at 1.99 Å
Volume 81.7 Å³ per formula unit, formation energy -2.313 eV/atom

### Li4CuSi2O7
Space group Cc (No. 9), 56 atoms in the conventional cell
Cell: a = 12.963 Å, b = 5.368 Å, c = 7.976 Å, β = 93.72 °
Li ×4 at 0.9244 0.3397 0.1235
Li ×4 at 0.7923 0.3284 0.4070
Li ×4 at 0.7223 0.1468 0.0536
Li ×4 at 0.9990 0.8149 0.9781
Cu ×4 at 0.6486 0.6652 0.2034
Si ×4 at 0.8621 0.8284 0.2616
Si ×4 at 0.5760 0.1727 0.3294
O ×4 at 0.9701 0.8123 0.3952
O ×4 at 0.8899 0.6812 0.0955
O ×4 at 0.8355 0.1161 0.2282
O ×4 at 0.7716 0.6856 0.3592
O ×4 at 0.6632 0.1936 0.4818
O ×4 at 0.6120 0.3155 0.1630
O ×4 at 0.5485 0.8826 0.2909
Volume 138.5 Å³ per formula unit, formation energy -2.540 eV/atom

---

### Li2CuSiO4
Space group Pc (No. 7), 16 atoms in the conventional cell
Cell: a = 4.940 Å, b = 5.407 Å, c = 7.632 Å, β = 127.87 °
Li ×2 at 0.4948 0.3240 0.9997
Li ×2 at 0.2507 0.8548 0.7483
Cu ×2 at 0.9789 0.6626 0.9800
Si ×2 at 0.7395 0.1791 0.7481
O ×2 at 0.0672 0.3176 0.9722
O ×2 at 0.8491 0.8938 0.7508
O ×2 at 0.4094 0.1838 0.7451
O ×2 at 0.6275 0.3224 0.5225
Volume 80.5 Å³ per formula unit, formation energy -2.304 eV/atom

---

### Li3Cu4SnO8
Space group C2/m (No. 12), 32 atoms in the conventional cell
Cell: a = 10.827 Å, b = 5.748 Å, c = 5.743 Å, β = 121.21 °
Li ×4 at 0.7500 0.2500 0.0000
Li ×2 at 0.0000 0.0000 0.5000
Cu ×2 at 0.0000 0.5000 0.5000
Cu ×2 at 0.5000 0.5000 0.0000
Cu ×4 at 0.7500 0.2500 0.5000
Sn ×2 at 0.0000 0.5000 0.0000
O ×4 at 0.7777 0.5000 0.7528
O ×8 at 0.9794 0.2672 0.2486
O ×4 at 0.7949 0.0000 0.7664
Volume 152.8 Å³ per formula unit, formation energy -1.382 eV/atom

---

### Li3Cu2Ta5O15
Space group R3 (No. 146), 150 atoms in the conventional cell
Cell: a = 5.172 Å, c = 69.096 Å
Li ×3 at 0.3333 0.6667 0.5244
Li ×3 at 0.0000 0.0000 0.6587
Li ×3 at 0.6667 0.3333 0.4905
Li ×3 at 0.6667 0.3333 0.3922
Li ×3 at 0.0000 0.0000 0.4580
Li ×3 at 0.6667 0.3333 0.5918
Ta ×3 at 0.6667 0.3333 0.3345
Ta ×3 at 0.0000 0.0000 0.6010
Ta ×3 at 0.3333 0.6667 0.5686
Ta ×3 at 0.3333 0.6667 0.3690
Ta ×3 at 0.0000 0.0000 0.5012
Ta ×3 at 0.3333 0.6667 0.4682
Ta ×3 at 0.6667 0.3333 0.6355
Ta ×3 at 0.6667 0.3333 0.4359
Ta ×3 at 0.6667 0.3333 0.5343
Ta ×3 at 0.0000 0.0000 0.4014
Cu ×3 at 0.3333 0.6667 0.4180
Cu ×3 at 0.0000 0.0000 0.5506
Cu ×3 at 0.3333 0.6667 0.6177
Cu ×3 at 0.0000 0.0000 0.3513
O ×9 at 0.3424 0.2925 0.5154
O ×9 at 0.2910 0.3300 0.5826
O ×9 at 0.3439 0.0639 0.4159
O ×9 at 0.3441 0.0638 0.6155
O ×9 at 0.3850 0.9881 0.5486
O ×9 at 0.3864 0.9892 0.3490
O ×9 at 0.2831 0.9581 0.4824
O ×9 at 0.0391 0.7091 0.3830
O ×9 at 0.3723 0.3756 0.4499
O ×9 at 0.0034 0.6275 0.6495
Volume 266.8 Å³ per formula unit, formation energy -2.683 eV/atom

---

### Li5Cu3Te2O10
Space group P-1 (No. 2), 20 atoms in the conventional cell
Cell: a = 5.430 Å, b = 5.567 Å, c = 7.899 Å, α = 71.11 °, β = 71.41 °, γ = 74.48 °
Li ×2 at 0.1263 0.8955 0.6282
Li ×2 at 0.4315 0.2751 0.1871
Li ×1 at 0.0000 0.5000 0.5000
Cu ×1 at 0.0000 0.5000 0.0000
Cu ×2 at 0.1208 0.8523 0.1131
Te ×2 at 0.5611 0.6983 0.3059
O ×2 at 0.7449 0.9774 0.2194
O ×2 at 0.4921 0.6804 0.0920
O ×2 at 0.3879 0.3870 0.4394
O ×2 at 0.1049 0.5336 0.7413
O ×2 at 0.2422 0.9240 0.3672
Volume 210.5 Å³ per formula unit, formation energy -1.486 eV/atom

---

### Li3Cu4TeO8
Space group P-1 (No. 2), 16 atoms in the conventional cell
Cell: a = 5.822 Å, b = 5.977 Å, c = 6.020 Å, α = 108.61 °, β = 115.34 °, γ = 101.18 °
Li ×1 at 0.5000 0.0000 0.0000
Li ×1 at 0.0000 0.0000 0.5000
Li ×1 at 0.0000 0.5000 0.5000
Cu ×1 at 0.0000 0.0000 0.0000
Cu ×1 at 0.0000 0.5000 0.0000
Cu ×1 at 0.5000 0.5000 0.5000
Cu ×1 at 0.5000 0.5000 0.0000
Te ×1 at 0.5000 0.0000 0.5000
O ×2 at 0.7533 0.2186 0.4643
O ×2 at 0.7103 0.7908 0.5007
O ×2 at 0.2686 0.8277 0.0977
O ×2 at 0.2597 0.3285 0.0856
Volume 165.6 Å³ per formula unit, formation energy -1.271 eV/atom

---

### Li2Cu2TeO6
Space group C2/m (No. 12), 22 atoms in the conventional cell
Cell: a = 5.615 Å, b = 8.571 Å, c = 5.298 Å, β = 115.31 °
Li ×4 at 0.5000 0.6958 0.5000
Cu ×4 at 0.5000 0.1636 0.0000
Te ×2 at 0.0000 0.0000 0.0000
O ×4 at 0.2355 0.0000 0.8163
O ×8 at 0.8027 0.1651 0.7572
Volume 115.3 Å³ per formula unit, formation energy -1.424 eV/atom

---

### Li3CuTe4O12
Space group P1 (No. 1), 20 atoms in the conventional cell
Cell: a = 5.141 Å, b = 5.522 Å, c = 8.103 Å, α = 82.16 °, β = 88.19 °, γ = 89.87 °
Li ×1 at 0.5126 0.9589 0.2303
Li ×1 at 0.9756 0.4280 0.2117
Li ×1 at 0.5007 0.8998 0.7018
Cu ×1 at 0.0098 0.5249 0.7590
Te ×1 at 0.0081 0.0069 0.0233
Te ×1 at 0.4649 0.4684 0.4878
Te ×1 at 0.0120 0.9975 0.4917
Te ×1 at 0.4927 0.5273 0.0300
O ×1 at 0.6885 0.1597 0.5325
O ×1 at 0.8805 0.0221 0.2507
O ×1 at 0.6603 0.8494 0.9897
O ×1 at 0.8281 0.7022 0.5672
O ×1 at 0.1912 0.6994 0.1142
O ×1 at 0.6207 0.5311 0.2657
O ×1 at 0.3799 0.5703 0.8146
O ×1 at 0.8183 0.3826 0.9855
O ×1 at 0.1660 0.3142 0.3989
O ×1 at 0.3295 0.2259 0.1023
O ×1 at 0.1506 0.0436 0.6929
O ×1 at 0.3100 0.8289 0.4205
Volume 227.7 Å³ per formula unit, formation energy -1.327 eV/atom